Polymorphs of BaMg6MnO8 (computed, from a machine-learned potential, ±7 meV/atom)

a) Pm, 193.4 Å³ per formula unit, energy above the lowest 32 meV/atom
   Ba: 6 O at 2.48–3.61 Å
   Mg: 5 to 6 O at 2.02–2.39 Å
   Mn: 6 O at 2.04–2.54 Å
   O: 0 to 2 Mn at 2.04–2.54 Å, 3 to 6 Mg at 2.02–2.39 Å, 0 to 2 Ba at 2.48–3.61 Å
b) Cm, 190.4 Å³ per formula unit, energy above the lowest 0 meV/atom
   Ba: 5 O at 2.48–2.95 Å
   Mg: 5 to 6 O at 1.97–2.36 Å
   Mn: 5 O at 2.09–2.11 Å
   O: 1 to 6 Mg at 1.97–2.36 Å, 0 to 2 Mn at 2.09–2.11 Å, 0 to 2 Ba at 2.48–2.95 Å


Polymorphs of LiBa2Mn2O6 (±7 kJ/mol)

A) P-1, 146.6 Å³ per formula unit, energy above the lowest 0.0 kJ/mol
   Ba: 9 O at 2.65–3.19 Å
   Li: 4 O at 1.94–2.10 Å
   Mn: 6 O at 1.90–2.29 Å, 2 Mn at 2.54 Å
   O: 2 Mn at 1.90–2.29 Å, 0 to 1 Li at 1.94–2.10 Å, 3 Ba at 2.65–3.19 Å
B) Cm, 143.4 Å³ per formula unit, energy above the lowest 40.1 kJ/mol
   Ba: 11 to 12 O at 2.59–3.42 Å
   Li: 3 O at 1.77 Å
   Mn: 6 O at 1.85–2.26 Å, 2 Mn at 2.55–2.64 Å
   O: 2 Mn at 1.85–2.26 Å, 3 to 4 Ba at 2.59–3.42 Å, 0 to 1 Li at 1.77 Å


Polymorphs of Ba3MgMn3O9 (±7 meV/atom)

A) P1, 214.6 Å³ per formula unit, relative energy 38 meV/atom
   Ba: 10 to 11 O at 2.50–3.56 Å
   Mg: 5 O at 1.91–2.17 Å
   Mn: 6 O at 1.78–2.64 Å, 1 to 2 Mn at 2.67–2.69 Å
   O: 2 Mn at 1.78–2.64 Å, 3 to 4 Ba at 2.50–3.56 Å, 0 to 1 Mg at 1.91–2.17 Å
B) Cm, 212.7 Å³ per formula unit, relative energy 0 meV/atom
   Ba: 10 to 11 O at 2.48–3.20 Å
   Mg: 5 O at 2.00–2.11 Å
   Mn: 5 to 6 O at 1.79–2.23 Å, 0 to 1 Mn at 2.60 Å
   O: 1 to 2 Mn at 1.79–2.23 Å, 0 to 1 Mg at 2.00–2.11 Å, 3 to 4 Ba at 2.48–3.20 Å
C) R3m, 215.3 Å³ per formula unit, relative energy 41 meV/atom
   Ba: 9 to 12 O at 2.57–3.19 Å
   Mg: 3 O at 1.83 Å
   Mn: 6 O at 1.86–2.20 Å, 1 to 2 Mn at 2.60–2.79 Å
   O: 2 Mn at 1.86–2.20 Å, 3 to 4 Ba at 2.57–3.19 Å, 0 to 1 Mg at 1.83 Å
D) Cm, 214.9 Å³ per formula unit, relative energy 38 meV/atom
   Ba: 10 to 11 O at 2.60–3.57 Å
   Mg: 4 O at 1.95–1.98 Å
   Mn: 6 O at 1.87–2.23 Å, 1 to 2 Mn at 2.62–2.67 Å
   O: 2 Mn at 1.87–2.23 Å, 3 to 4 Ba at 2.60–3.57 Å, 0 to 1 Mg at 1.95–1.98 Å


Crystal structures (±3 kJ/mol per atom)

Na2Ba6Mn2Nb2O17
Space group P6_3/mmc (No. 194), 58 atoms in the conventional cell
Cell: a = 5.854 Å, c = 29.877 Å
Ba ×4 at 0.6667 0.3333 0.6801; neighbours 12 O at 2.78–3.59 Å
Ba ×2 at 0.0000 0.0000 0.5000; neighbours 12 O at 2.80–3.38 Å
Ba ×4 at 0.6667 0.3333 0.0901; neighbours 10 O at 2.57–2.98 Å
Ba ×2 at 0.0000 0.0000 0.7500; neighbours 12 O at 2.93–2.99 Å
Na ×4 at 0.0000 0.0000 0.6240; neighbours 6 O at 2.23–2.36 Å
Mn ×4 at 0.6667 0.3333 0.5520; neighbours 4 O at 1.67–1.70 Å
Nb ×4 at 0.6667 0.3333 0.2013; neighbours 6 O at 1.87–2.13 Å
O ×4 at 0.6667 0.3333 0.0040; neighbours 1 Mn at 1.67 Å, 4 Ba at 2.57–3.38 Å
O ×12 at 0.3483 0.1742 0.1694; neighbours 1 Nb at 1.87 Å, 1 Na at 2.23 Å, 4 Ba at 2.87–2.99 Å
O ×6 at 0.0275 0.5138 0.7500; neighbours 2 Nb at 2.13 Å, 4 Ba at 2.78–2.93 Å
O ×12 at 0.3524 0.1762 0.5723; neighbours 1 Mn at 1.70 Å, 1 Na at 2.36 Å, 4 Ba at 2.80–3.59 Å
Volume 443.4 Å³ per formula unit, formation energy -7705 kJ/mol
Same arrangement of atoms: Na2Ba6Ta2V2O17, Na2Ba6Mn2Ta2O17

NaBaNdMnO6
Space group F-43m (No. 216), 40 atoms in the conventional cell
Cell: a = 8.116 Å
Ba ×4 at 0.2500 0.7500 0.2500; neighbours 12 O at 2.87 Å
Na ×4 at 0.7500 0.2500 0.7500; neighbours 12 O at 2.87 Å
Nd ×4 at 0.0000 0.0000 0.5000; neighbours 6 O at 2.18 Å
Mn ×4 at 0.0000 0.0000 0.0000; neighbours 6 O at 1.88 Å
O ×24 at 0.7317 0.0000 0.5000; neighbours 1 Mn at 1.88 Å, 1 Nd at 2.18 Å, 2 Na at 2.87 Å, 2 Ba at 2.87 Å
Volume 133.7 Å³ per formula unit, formation energy -2189 kJ/mol
Same arrangement of atoms: CaEuHfSnO6, BaSrNbSbO6, NaBaBiNbO6, SrCaNiTbO6

NaBaMnSnO6
Space group F-43m (No. 216), 40 atoms in the conventional cell
Cell: a = 7.856 Å
Ba ×4 at 0.7500 0.7500 0.2500; neighbours 12 O at 2.78 Å
Na ×4 at 0.7500 0.2500 0.2500; neighbours 12 O at 2.78 Å
Mn ×4 at 0.0000 0.5000 0.0000; neighbours 6 O at 1.89 Å
Sn ×4 at 0.5000 0.0000 0.5000; neighbours 6 O at 2.04 Å
O ×24 at 0.7405 0.0000 0.0000; neighbours 1 Mn at 1.89 Å, 1 Sn at 2.04 Å, 2 Na at 2.78 Å, 2 Ba at 2.78 Å
Volume 121.2 Å³ per formula unit, formation energy -1878 kJ/mol
Same arrangement of atoms: SrCaTbNbO6, NaPrZrTiO6, KLaCrNbO6, KPrEuSbO6


Crystal structure (±0.03 eV per atom)

Ba2MnP2O8
Space group P2_1/c (No. 14), 52 atoms in the conventional cell
Cell: a = 5.284 Å, b = 8.956 Å, c = 17.004 Å, β = 107.85 °
Ba ×4 at 0.4648 0.3428 0.7295; neighbours 8 O at 2.69–3.36 Å
Ba ×4 at 0.3157 0.7976 0.0207; neighbours 10 O at 2.67–3.57 Å
Mn ×4 at 0.9053 0.9843 0.6369; neighbours 6 O at 2.12–2.36 Å
P ×4 at 0.0718 0.1055 0.8379; neighbours 4 O at 1.54 Å
P ×4 at 0.3173 0.0945 0.5781; neighbours 4 O at 1.52–1.55 Å
O ×4 at 0.0995 0.0089 0.7656; neighbours 1 P at 1.55 Å, 1 Mn at 2.12 Å, 2 Ba at 2.72–3.36 Å
O ×4 at 0.7753 0.1149 0.8326; neighbours 1 P at 1.54 Å, 3 Ba at 2.79–2.86 Å
O ×4 at 0.1856 0.2622 0.8309; neighbours 1 P at 1.55 Å, 1 Mn at 2.16 Å, 2 Ba at 2.69–3.09 Å
O ×4 at 0.2346 0.0356 0.9205; neighbours 1 P at 1.54 Å, 2 Ba at 2.68–2.72 Å
O ×4 at 0.6010 0.1521 0.6226; neighbours 1 P at 1.55 Å, 1 Mn at 2.16 Å, 2 Ba at 2.75–2.91 Å
O ×4 at 0.2708 0.4046 0.9856; neighbours 1 P at 1.52 Å, 1 Mn at 2.13 Å, 3 Ba at 2.86–3.57 Å
O ×4 at 0.1157 0.3045 0.1016; neighbours 1 P at 1.54 Å, 1 Mn at 2.36 Å, 2 Ba at 2.72 Å
O ×4 at 0.2868 0.9386 0.6130; neighbours 1 P at 1.54 Å, 1 Mn at 2.21 Å, 2 Ba at 2.67–2.74 Å
Volume 191.5 Å³ per formula unit, formation energy -39.29 eV per formula unit


Polymorphs of Ba3Fe2N4 (±6 kJ/mol)

A) C2/c, 156.4 Å³ per formula unit, energy above the lowest 57.8 kJ/mol
   Ba: 7 N at 2.70–3.34 Å
   Ba: 6 N at 2.70–3.00 Å
   Fe: 4 N at 1.97–2.00 Å, 1 Fe at 2.54 Å
   N: 2 Fe at 1.98–2.00 Å, 5 Ba at 2.73–3.34 Å
   N: 2 Fe at 1.97–1.99 Å, 5 Ba at 2.70–3.26 Å

B) Pnna, 157.3 Å³ per formula unit, energy above the lowest 0.0 kJ/mol
   Ba: 6 N at 2.60–3.33 Å
   Ba: 6 N at 2.76–3.03 Å
   Fe: 4 N at 1.93–1.98 Å, 2 Fe at 2.59 Å
   Fe: 4 N at 1.98–2.01 Å, 2 Fe at 2.59 Å
   N: 2 Fe at 1.93–2.01 Å, 5 Ba at 2.60–3.33 Å
   N: 2 Fe at 1.98 Å, 4 Ba at 2.67–3.03 Å


Polymorphs of BaSi2N2O2 (±1.1 kcal/mol)

A) Pbcn, 91.4 Å³ per formula unit, energy above the lowest 0.0 kcal/mol; a = 14.326 Å, b = 5.297 Å, c = 4.817 Å
   Ba (0.500, 0.257, 0.250): 8 O at 2.74–2.97 Å, 2 N at 3.24 Å
   Si (0.699, 0.163, 0.804): 1 O at 1.61 Å, 3 N at 1.73 Å
   N (0.720, 0.867, 0.659): 3 Si at 1.73 Å, 1 Ba at 3.24 Å
   O (0.593, 0.242, 0.748): 1 Si at 1.61 Å, 4 Ba at 2.74–2.97 Å
B) Cmc2_1, 91.4 Å³ per formula unit, energy above the lowest 0.0 kcal/mol; a = 14.324 Å, b = 5.298 Å, c = 4.815 Å
   Ba (0.500, 0.757, 0.781): 8 O at 2.74–2.97 Å, 2 N at 3.24 Å
   Si (0.699, 0.663, 0.227): 1 O at 1.61 Å, 3 N at 1.73 Å
   N (0.780, 0.867, 0.372): 3 Si at 1.73 Å, 1 Ba at 3.24 Å
   O (0.593, 0.742, 0.283): 1 Si at 1.61 Å, 4 Ba at 2.74–2.97 Å


Polymorphs of BaN2 (±0.5 kcal/mol)

1) P-1, 54.5 Å³ per formula unit, relative energy 1.3 kcal/mol; a = 4.254 Å, b = 7.311 Å, c = 7.399 Å, α = 99.7 °, β = 105.2 °, γ = 91.7 °
   Ba (0.568, 0.895, 0.271): 9 N at 2.57–3.01 Å
   Ba (0.101, 0.387, 0.233): 11 N at 2.64–3.12 Å
   N (0.916, 0.984, 0.051): 1 N at 1.21 Å, 5 Ba at 2.61–3.12 Å
   N (0.488, 0.423, 0.949): 1 N at 1.24 Å, 5 Ba at 2.57–3.03 Å
   N (0.096, 0.761, 0.463): 1 N at 1.22 Å, 5 Ba at 2.63–2.98 Å
   N (0.348, 0.706, 0.553): 1 N at 1.22 Å, 5 Ba at 2.64–3.01 Å
2) C2/c, 54.3 Å³ per formula unit, relative energy 0.0 kcal/mol; a = 7.114 Å, b = 4.374 Å, c = 7.226 Å, β = 104.9 °
   Ba (0.500, 0.298, 0.750): 10 N at 2.63–3.02 Å
   N (0.297, 0.855, 0.546): 1 N at 1.22 Å, 5 Ba at 2.63–3.02 Å


Crystal structures (±5 kJ/mol per atom)

Ba3V2N4
Space group Pnna (No. 52), 36 atoms in the conventional cell
Cell: a = 6.151 Å, b = 10.254 Å, c = 10.114 Å
Ba ×8 at 0.6218 0.6586 0.9191; neighbours 6 N at 2.70–3.34 Å
Ba ×4 at 0.7500 0.0000 0.9033; neighbours 6 N at 2.85–3.04 Å
V ×4 at 0.7500 0.0000 0.2360; neighbours 4 N at 1.88 Å, 2 V at 2.63 Å
V ×4 at 0.6560 0.7500 0.2500; neighbours 4 N at 1.95–2.02 Å, 2 V at 2.63 Å
N ×8 at 0.8436 0.8545 0.1362; neighbours 2 V at 1.89–1.95 Å, 5 Ba at 2.70–3.34 Å
N ×8 at 0.5280 0.9132 0.3291; neighbours 2 V at 1.88–2.02 Å, 4 Ba at 2.71–3.04 Å
Volume 159.5 Å³ per formula unit, formation energy -790 kJ/mol

Ba3VN3
Space group P6_3/m (No. 176), 14 atoms in the conventional cell
Cell: a = 8.186 Å, c = 5.559 Å
Ba ×6 at 0.9125 0.6334 0.2500; neighbours 5 N at 2.81–3.12 Å
V ×2 at 0.6667 0.3333 0.7500; neighbours 3 N at 1.80 Å
N ×6 at 0.8716 0.5663 0.7500; neighbours 1 V at 1.80 Å, 5 Ba at 2.81–3.12 Å
Volume 161.3 Å³ per formula unit, formation energy -589 kJ/mol
Same arrangement of atoms: Ba3CoN3, Sr3NiN3, Ba3RuN3, Ba3MoN3

Ba3W3N5
Space group P-1 (No. 2), 22 atoms in the conventional cell
Cell: a = 6.192 Å, b = 8.104 Å, c = 9.068 Å, α = 100.95 °, β = 106.83 °, γ = 103.94 °
Ba ×2 at 0.7520 0.4293 0.6081; neighbours 6 N at 2.74–3.20 Å
Ba ×2 at 0.6557 0.8627 0.8865; neighbours 7 N at 2.74–3.41 Å
Ba ×2 at 0.7088 0.6879 0.2255; neighbours 5 N at 2.82–3.45 Å
W ×2 at 0.8890 0.3277 0.9852; neighbours 4 N at 1.86–2.03 Å, 1 W at 2.72 Å
W ×2 at 0.7155 0.9898 0.5797; neighbours 4 N at 1.97–2.11 Å, 2 W at 2.70–2.75 Å
W ×2 at 0.0875 0.8542 0.6531; neighbours 3 N at 1.95–2.05 Å, 1 W at 2.75 Å
N ×2 at 0.8363 0.1661 0.7929; neighbours 2 W at 1.86–1.98 Å, 3 Ba at 2.83–3.00 Å
N ×2 at 0.7261 0.7447 0.5491; neighbours 2 W at 1.97–2.05 Å, 4 Ba at 2.74–3.21 Å
N ×2 at 0.7671 0.5298 0.9390; neighbours 2 W at 2.00–2.03 Å, 4 Ba at 2.82–3.03 Å
N ×2 at 0.3890 0.9265 0.6172; neighbours 3 W at 1.96–2.11 Å, 3 Ba at 2.74–3.45 Å
N ×2 at 0.1568 0.7824 0.8502; neighbours 2 W at 1.93 Å, 4 Ba at 2.90–3.41 Å
Volume 203.0 Å³ per formula unit, formation energy -526 kJ/mol

Ba3WN3
Space group P6_3/m (No. 176), 14 atoms in the conventional cell
Cell: a = 8.323 Å, c = 5.610 Å
Ba ×6 at 0.9063 0.6436 0.2500; neighbours 5 N at 2.86–3.05 Å
W ×2 at 0.6667 0.3333 0.7500; neighbours 3 N at 1.86 Å
N ×6 at 0.8794 0.5653 0.7500; neighbours 1 W at 1.86 Å, 5 Ba at 2.86–3.05 Å
Volume 168.3 Å³ per formula unit, formation energy -549 kJ/mol
Same arrangement of atoms: Ba3AlN3, Sr3FeN3, Sr3WN3, Sr3CoN3

BaWN3
Space group C2/m (No. 12), 20 atoms in the conventional cell
Cell: a = 13.742 Å, b = 3.918 Å, c = 6.441 Å, β = 105.79 °
Ba ×4 at 0.3968 0.0000 0.6936; neighbours 8 N at 2.65–3.33 Å
W ×4 at 0.1610 0.0000 0.8773; neighbours 5 N at 1.78–2.06 Å
N ×4 at 0.3543 0.5000 0.4068; neighbours 1 W at 1.78 Å, 3 Ba at 2.65–3.33 Å
N ×4 at 0.4647 0.5000 0.0529; neighbours 1 N at 1.33 Å, 1 W at 1.90 Å, 4 Ba at 2.90–2.98 Å
N ×4 at 0.1898 0.5000 0.9733; neighbours 3 W at 2.01–2.06 Å, 1 Ba at 2.72 Å
Volume 83.4 Å³ per formula unit, formation energy -274 kJ/mol

Ba3WN4
Space group P31c (No. 159), 144 atoms in the conventional cell
Cell: a = 18.419 Å, c = 10.369 Å
Ba ×6 at 0.4830 0.6077 0.6442; neighbours 6 N at 2.63–3.47 Å
Ba ×6 at 0.8130 0.2496 0.6509; neighbours 7 N at 2.70–3.09 Å
Ba ×6 at 0.0223 0.3273 0.8467; neighbours 6 N at 2.78–3.28 Å
Ba ×6 at 0.5309 0.4314 0.4865; neighbours 6 N at 2.59–3.15 Å
Ba ×6 at 0.0724 0.8454 0.9064; neighbours 7 N at 2.74–3.30 Å
Ba ×6 at 0.0820 0.2205 0.5633; neighbours 6 N at 2.63–3.13 Å
Ba ×2 at 0.3333 0.6667 0.8313; neighbours 6 N at 2.74–3.25 Å
Ba ×6 at 0.5531 0.8183 0.4907; neighbours 6 N at 2.65–3.19 Å
Ba ×6 at 0.6648 0.0197 0.7149; neighbours 8 N at 2.71–3.70 Å
Ba ×2 at 0.0000 0.0000 0.2456; neighbours 6 N at 2.86–2.97 Å
Ba ×2 at 0.6667 0.3333 0.8042; neighbours 6 N at 2.81–2.99 Å
W ×6 at 0.7614 0.2012 0.3284; neighbours 4 N at 1.87 Å
W ×6 at 0.2245 0.1038 0.7277; neighbours 4 N at 1.87–1.90 Å
W ×6 at 0.1099 0.5479 0.3232; neighbours 4 N at 1.87 Å
N ×6 at 0.6931 0.5166 0.4049; neighbours 1 W at 1.87 Å, 5 Ba at 2.72–3.25 Å
N ×6 at 0.4571 0.0349 0.7194; neighbours 1 W at 1.89 Å, 4 Ba at 2.68–3.09 Å
N ×6 at 0.5256 0.3299 0.2389; neighbours 1 W at 1.88 Å, 4 Ba at 2.63–3.15 Å
N ×6 at 0.1426 0.1594 0.1486; neighbours 1 W at 1.87 Å, 5 Ba at 2.63–3.64 Å
N ×6 at 0.8323 0.4767 0.7214; neighbours 1 W at 1.87 Å, 5 Ba at 2.78–3.19 Å
N ×6 at 0.3371 0.8113 0.4004; neighbours 1 W at 1.87 Å, 4 Ba at 2.65–3.06 Å
N ×6 at 0.0719 0.2756 0.1008; neighbours 1 W at 1.88 Å, 5 Ba at 2.70–3.28 Å
N ×6 at 0.0589 0.5752 0.4564; neighbours 1 W at 1.87 Å, 5 Ba at 2.59–3.58 Å
N ×6 at 0.8559 0.8469 0.8247; neighbours 1 W at 1.87 Å, 5 Ba at 2.74–3.13 Å
N ×6 at 0.3909 0.2736 0.4542; neighbours 1 W at 1.87 Å, 5 Ba at 2.75–3.31 Å
N ×6 at 0.3064 0.1876 0.8367; neighbours 1 W at 1.90 Å, 5 Ba at 2.71–3.30 Å
N ×6 at 0.6434 0.8090 0.7123; neighbours 1 W at 1.88 Å, 6 Ba at 2.68–3.70 Å
Volume 169.2 Å³ per formula unit, formation energy -757 kJ/mol
Same arrangement of atoms: Ba3MoN4


Ba3MN3, M = Cr, Mo and W, space group P6_3/m (No. 176) (±0.05 eV per atom)

| compound | a (Å) | c (Å) | volume per formula unit (Å³) | energy of formation (eV per formula unit) |
| --- | --- | --- | --- | --- |
| Ba3CrN3 | 8.227 | 5.452 | 159.8 | -5.72 |
| Ba3MoN3 | 8.347 | 5.554 | 167.5 | -5.45 |
| Ba3WN3 | 8.323 | 5.610 | 168.3 | -5.69 |